Isostructural XDyIn2, X = Pr, Gd, Ho and Tm, Fm-3m (No. 225) (calculated, ±0.05 eV per atom)

| compound | a (Å) | volume per formula unit (Å³) | formation energy (eV per formula unit) |
| --- | --- | --- | --- |
| PrDyIn2 | 7.554 | 107.8 | -2.42 |
| GdDyIn2 | 7.470 | 104.2 | -2.34 |
| HoDyIn2 | 7.413 | 101.9 | -2.37 |
| TmDyIn2 | 7.394 | 101.0 | -2.30 |


Isostructural ZHoTl2, Z = La, Nd, Sm and Dy, Fm-3m (No. 225) (±1.2 kcal/mol per atom)

compound,a (Å),volume per formula unit (Å³),formation energy (kcal/mol)
LaHoTl2,7.667,112.7,-49
NdHoTl2,7.572,108.5,-50
SmHoTl2,7.549,107.5,-50
DyHoTl2,7.480,104.6,-48